## LiAgF4 polymorphs (calculated, from a machine-learned potential, ±4 kJ/mol)

a) P2_1/c, 68.3 Å³ per formula unit, energy above the lowest 84.2 kJ/mol; a = 7.400 Å, b = 5.145 Å, c = 7.335 Å, β = 101.9 °
   Li: 6 F at 1.90–2.20 Å
   Ag: 6 F at 2.00–2.08 Å
   F: 1 to 2 Ag at 2.00–2.08 Å, 1 to 2 Li at 1.90–2.20 Å
b) P2_1/c, 75.4 Å³ per formula unit, energy above the lowest 15.7 kJ/mol; a = 5.265 Å, b = 7.746 Å, c = 7.699 Å, β = 106.3 °
   Li: 5 F at 1.89–2.17 Å
   Ag: 4 to 6 F at 1.90–2.64 Å
   F: 1 to 2 Ag at 1.90–2.64 Å, 1 to 2 Li at 1.89–2.17 Å
c) P1, 78.5 Å³ per formula unit, energy above the lowest 17.9 kJ/mol; a = 4.976 Å, b = 5.806 Å, c = 6.053 Å, α = 63.9 °, β = 89.8 °, γ = 89.7 °
   Li: 5 F at 1.91–2.14 Å
   Ag: 6 F at 1.89–2.54 Å
   F: 1 to 2 Ag at 1.89–2.54 Å, 1 to 2 Li at 1.91–2.14 Å
d) P-1, 75.4 Å³ per formula unit, energy above the lowest 18.6 kJ/mol; a = 5.376 Å, b = 7.341 Å, c = 7.861 Å, α = 94.4 °, β = 102.9 °, γ = 90.4 °
   Li: 5 F at 1.89–2.04 Å
   Ag: 4 F at 1.88–1.91 Å
   F: 1 Ag at 1.88–1.91 Å, 1 to 2 Li at 1.89–2.04 Å
e) Pbcn, 71.9 Å³ per formula unit, energy above the lowest 12.8 kJ/mol; a = 4.713 Å, b = 11.006 Å, c = 5.545 Å
   Li: 6 F at 1.90–2.31 Å
   Ag: 6 F at 1.90–2.51 Å
   F: 1 to 2 Ag at 1.90–2.51 Å, 1 to 2 Li at 1.90–2.31 Å
f) I4/mcm, 69.2 Å³ per formula unit, energy above the lowest 21.9 kJ/mol; a = 5.268 Å, c = 9.972 Å
   Li: 8 F at 2.25 Å
   Ag: 4 F at 1.90 Å
   F: 1 Ag at 1.90 Å, 2 Li at 2.25 Å
g) C2/m, 72.1 Å³ per formula unit, energy above the lowest 5.7 kJ/mol; a = 6.624 Å, b = 6.306 Å, c = 3.488 Å, β = 98.5 °
   Li: 6 F at 1.91–2.15 Å
   Ag: 6 F at 1.90–2.56 Å
   F: 1 to 2 Ag at 1.90–2.56 Å, 1 to 2 Li at 1.91–2.15 Å
h) C2/c, 70.7 Å³ per formula unit, energy above the lowest 0.0 kJ/mol; a = 10.789 Å, b = 5.892 Å, c = 4.825 Å, β = 112.8 °
   Li: 6 F at 1.96–2.11 Å
   Ag: 4 F at 1.90 Å
   F: 1 Ag at 1.90 Å, 1 to 2 Li at 1.96–2.11 Å

## Relaxed crystal structures (±0.03 eV/atom)

### LiAgF4
Space group C2/c (No. 15), 24 atoms in the conventional cell
Cell: a = 10.789 Å, b = 5.892 Å, c = 4.825 Å, β = 112.85 °
Li ×4 at 0.0000 0.8314 0.2500; neighbours 6 F at 1.96–2.11 Å
Ag ×4 at 0.7500 0.7500 0.5000; neighbours 4 F at 1.90 Å
F ×8 at 0.8693 0.6379 0.3276; neighbours 1 Ag at 1.90 Å, 1 Li at 1.96 Å
F ×8 at 0.6093 0.6052 0.1774; neighbours 1 Ag at 1.90 Å, 2 Li at 1.97–2.11 Å
Volume 70.7 Å³ per formula unit, formation energy -1.738 eV/atom

---

### LiAg2F6
Space group P1 (No. 1), 18 atoms in the conventional cell
Cell: a = 4.702 Å, b = 4.791 Å, c = 10.286 Å, α = 83.13 °, β = 87.45 °, γ = 89.50 °
Li ×1 at 0.4753 0.9626 0.2308; neighbours 5 F at 1.91–2.06 Å
Li ×1 at 0.9687 0.5248 0.7717; neighbours 5 F at 1.85–2.15 Å
Ag ×1 at 0.4963 0.9965 0.5859; neighbours 6 F at 1.90–2.54 Å
Ag ×1 at 0.5098 0.0234 0.9186; neighbours 6 F at 2.01–2.56 Å
Ag ×1 at 0.0077 0.4968 0.4108; neighbours 6 F at 1.99–2.48 Å
Ag ×1 at 0.0035 0.4941 0.0858; neighbours 6 F at 2.00–2.10 Å
F ×1 at 0.3292 0.7854 0.0822; neighbours 1 Li at 1.99 Å, 2 Ag at 2.07 Å
F ×1 at 0.3290 0.7684 0.3927; neighbours 1 Li at 1.91 Å, 2 Ag at 1.99–2.54 Å
F ×1 at 0.3153 0.7812 0.7326; neighbours 2 Ag at 1.90–2.56 Å, 1 Li at 2.05 Å
F ×1 at 0.1811 0.2535 0.2349; neighbours 1 Li at 1.96 Å, 2 Ag at 2.01–2.38 Å
F ×1 at 0.1897 0.2645 0.5846; neighbours 2 Ag at 1.92–2.19 Å
F ×1 at 0.1770 0.3158 0.9267; neighbours 1 Li at 2.06 Å, 2 Ag at 2.07–2.10 Å
F ×1 at 0.8380 0.7259 0.9198; neighbours 1 Li at 1.97 Å, 2 Ag at 2.09 Å
F ×1 at 0.8067 0.7382 0.5943; neighbours 2 Ag at 1.90–2.48 Å, 1 Li at 2.15 Å
F ×1 at 0.8201 0.6923 0.2343; neighbours 2 Ag at 2.05–2.16 Å, 1 Li at 2.06 Å
F ×1 at 0.6985 0.2497 0.7617; neighbours 1 Li at 1.85 Å, 2 Ag at 2.01–2.52 Å
F ×1 at 0.6719 0.2074 0.4316; neighbours 2 Ag at 1.93–2.10 Å
F ×1 at 0.6822 0.2194 0.1009; neighbours 1 Li at 1.94 Å, 2 Ag at 2.00–2.37 Å
Volume 114.9 Å³ per formula unit, formation energy -1.453 eV/atom

---

### LiAgF4
Space group C2/m (No. 12), 12 atoms in the conventional cell
Cell: a = 6.624 Å, b = 6.306 Å, c = 3.488 Å, β = 98.47 °
Li ×2 at 0.5000 0.0000 0.0000; neighbours 6 F at 1.91–2.15 Å
Ag ×2 at 0.5000 0.5000 0.5000; neighbours 6 F at 1.90–2.56 Å
F ×4 at 0.5000 0.8013 0.5000; neighbours 1 Ag at 1.90 Å, 2 Li at 2.15 Å
F ×4 at 0.7913 0.0000 0.0626; neighbours 2 Ag at 1.90–2.56 Å, 1 Li at 1.91 Å
Volume 72.1 Å³ per formula unit, formation energy -1.728 eV/atom

---

### Li2AgF3
Space group P-3m1 (No. 164), 6 atoms in the conventional cell
Cell: a = 2.917 Å, c = 7.983 Å
Li ×2 at 0.6667 0.3333 0.3579; neighbours 6 F at 2.01–2.03 Å
Ag ×1 at 0.0000 0.0000 0.0000; neighbours 6 F at 2.44 Å
F ×2 at 0.6667 0.3333 0.7796; neighbours 3 Li at 2.01 Å, 3 Ag at 2.44 Å
F ×1 at 0.0000 0.0000 0.5000; neighbours 6 Li at 2.03 Å
Volume 58.8 Å³ per formula unit, formation energy -2.458 eV/atom
Same arrangement of atoms: NaNi2O3

---

### LiAgF3
Space group P2_1/c (No. 14), 20 atoms in the conventional cell
Cell: a = 5.362 Å, b = 5.525 Å, c = 9.400 Å, β = 121.73 °
Li ×4 at 0.2358 0.9781 0.7157; neighbours 5 F at 1.87–2.22 Å
Ag ×2 at 0.0000 0.5000 0.5000; neighbours 4 F at 2.04–2.08 Å
Ag ×2 at 0.5000 0.5000 0.0000; neighbours 6 F at 2.08–2.50 Å
F ×4 at 0.1209 0.8422 0.4665; neighbours 2 Li at 2.03–2.22 Å, 2 Ag at 2.08 Å
F ×4 at 0.8246 0.8606 0.1298; neighbours 1 Li at 1.87 Å, 2 Ag at 2.04–2.50 Å
F ×4 at 0.4663 0.6707 0.7933; neighbours 2 Li at 1.96–2.00 Å, 1 Ag at 2.08 Å
Volume 59.2 Å³ per formula unit, formation energy -1.907 eV/atom

---

### LiAg5F12
Space group P1 (No. 1), 18 atoms in the conventional cell
Cell: a = 4.432 Å, b = 5.060 Å, c = 11.035 Å, α = 78.25 °, β = 89.36 °, γ = 89.30 °
Li ×1 at 0.9564 0.0037 0.0275; neighbours 5 F at 1.87–2.22 Å
Ag ×1 at 0.0108 0.0013 0.3227; neighbours 6 F at 2.06–2.63 Å
Ag ×1 at 0.0027 0.9951 0.6723; neighbours 6 F at 2.05–2.62 Å
Ag ×1 at 0.5116 0.5163 0.1554; neighbours 6 F at 2.03–2.61 Å
Ag ×1 at 0.4935 0.4966 0.4956; neighbours 5 F at 2.06–2.51 Å
Ag ×1 at 0.4989 0.4940 0.8411; neighbours 6 F at 1.88–2.58 Å
F ×1 at 0.8577 0.2328 0.5079; neighbours 3 Ag at 2.07–2.63 Å
F ×1 at 0.8543 0.2254 0.1541; neighbours 1 Li at 2.01 Å, 2 Ag at 2.09 Å
F ×1 at 0.8292 0.2508 0.8450; neighbours 2 Ag at 1.90–2.62 Å, 1 Li at 2.22 Å
F ×1 at 0.6753 0.7520 0.9971; neighbours 1 Li at 1.87 Å, 2 Ag at 2.04–2.50 Å
F ×1 at 0.6499 0.7422 0.3354; neighbours 3 Ag at 2.06–2.57 Å
F ×1 at 0.6438 0.7191 0.6871; neighbours 2 Ag at 1.95–2.11 Å
F ×1 at 0.3601 0.2662 0.3225; neighbours 3 Ag at 2.06–2.51 Å
F ×1 at 0.3572 0.2548 0.6642; neighbours 3 Ag at 2.05–2.58 Å
F ×1 at 0.3399 0.2674 0.9834; neighbours 2 Ag at 1.88–2.61 Å, 1 Li at 2.16 Å
F ×1 at 0.1564 0.7732 0.1565; neighbours 1 Li at 1.87 Å, 2 Ag at 2.03–2.44 Å
F ×1 at 0.1618 0.7427 0.8355; neighbours 2 Ag at 1.93–2.11 Å
F ×1 at 0.1405 0.7665 0.4965; neighbours 3 Ag at 2.07–2.52 Å
Volume 242.2 Å³ per formula unit, formation energy -1.284 eV/atom

## Solid-state reactions, energies at 0 K

3 AgF + LaN = Ag3N + LaF3
Formation energies (eV): AgF -2.1154; LaN -2.8215; Ag3N 3.3027; LaF3 -17.8743.
ΔE = 1×(3.3027) + 1×(-17.8743) − 3×(-2.1154) − 1×(-2.8215) ≈ -5.40 ± 0.3 eV

3 CdCl2 + 2 GaBr3 = 3 CdBr2 + 2 GaCl3
Formation energies (eV): CdCl2 -4.087; GaBr3 -3.870; CdBr2 -3.164; GaCl3 -5.411.
ΔE = 3×(-3.164) + 2×(-5.411) − 3×(-4.087) − 2×(-3.870) ≈ -0.31 ± 0.12 eV

## NaAgMn2FeP3O12 polymorphs (±7 meV/atom)

A) C2, 222.8 Å³ per formula unit, energy above the lowest 0 meV/atom; a = 11.998 Å, b = 12.592 Å, c = 6.475 Å, β = 114.3 °
   Na: 8 O at 2.29–3.04 Å
   Mn: 6 O at 2.03–2.27 Å
   Fe: 6 O at 1.94–2.11 Å
   Ag: 4 to 6 O at 2.34–2.70 Å
   P: 4 O at 1.51–1.57 Å
   O: 1 P at 1.51–1.57 Å, 0 to 1 Fe at 1.94–2.11 Å, 0 to 2 Mn at 2.03–2.27 Å, 0 to 2 Na at 2.29–3.04 Å, 0 to 2 Ag at 2.34–2.70 Å

B) P1, 289.6 Å³ per formula unit, energy above the lowest 402 meV/atom; a = 7.499 Å, b = 9.073 Å, c = 9.836 Å, α = 66.4 °, β = 72.0 °, γ = 77.1 °
   Na: 5 to 6 O at 2.25–3.00 Å
   Mn: 4 to 5 O at 1.79–2.62 Å, 0 to 1 Fe at 2.73 Å, 0 to 2 Mn at 2.72–2.79 Å
   Fe: 4 to 5 O at 1.79–2.19 Å, 0 to 1 Mn at 2.73 Å
   Ag: 4 to 5 O at 2.20–2.69 Å
   P: 2 to 4 O at 1.49–1.64 Å
   O: 0 to 2 P at 1.49–1.64 Å, 0 to 2 Mn at 1.79–2.62 Å, 0 to 2 Ag at 2.20–2.69 Å, 0 to 1 Fe at 1.79–2.19 Å, 0 to 2 Na at 2.25–3.00 Å

## AgFeO2 polymorphs (±0.6 kcal/mol)

1) R-3m, 48.8 Å³ per formula unit, energy above the lowest 0.0 kcal/mol
   Fe: 6 O at 2.02 Å
   Ag: 2 O at 2.07 Å
   O: 3 Fe at 2.02 Å, 1 Ag at 2.07 Å

2) P6_3/mmc, 48.8 Å³ per formula unit, energy above the lowest 0.0 kcal/mol
   Fe: 6 O at 2.02 Å
   Ag: 2 O at 2.07 Å
   O: 3 Fe at 2.02 Å, 1 Ag at 2.07 Å

3) R3m, 46.9 Å³ per formula unit, energy above the lowest 6.0 kcal/mol
   Fe: 6 O at 1.99–2.05 Å
   Ag: 4 O at 2.14–2.50 Å
   O: 3 Fe at 1.99 Å, 1 Ag at 2.14 Å
   O: 3 Fe at 2.05 Å, 3 Ag at 2.50 Å

## Ag2MgFe2O4 polymorphs (±7 meV/atom)

a) Cm, 111.4 Å³ per formula unit, relative energy 36 meV/atom; a = 5.217 Å, b = 3.013 Å, c = 14.168 Å, β = 90.1 °
   Mg: 3 O at 2.06 Å
   Fe: 6 O at 1.95–2.31 Å
   Ag: 1 to 2 O at 2.05–2.20 Å
   O: 3 Fe at 1.95–2.31 Å, 0 to 1 Ag at 2.05–2.20 Å, 0 to 3 Mg at 2.06 Å
b) P3m1, 111.3 Å³ per formula unit, relative energy 9 meV/atom; a = 3.023 Å, c = 14.060 Å
   Mg: 3 O at 2.04 Å
   Fe: 6 O at 1.96–2.28 Å
   Ag: 1 to 2 O at 2.05–2.20 Å
   O: 3 Fe at 1.96–2.28 Å, 0 to 1 Ag at 2.05–2.20 Å, 0 to 3 Mg at 2.04 Å
c) R3m, 111.0 Å³ per formula unit, relative energy 0 meV/atom; a = 3.024 Å, c = 42.036 Å
   Mg: 3 O at 2.04 Å
   Fe: 6 O at 1.96–2.27 Å
   Ag: 1 to 2 O at 2.05–2.19 Å
   O: 3 Fe at 1.96–2.27 Å, 0 to 1 Ag at 2.05–2.19 Å, 0 to 3 Mg at 2.04 Å
d) Cm, 116.5 Å³ per formula unit, relative energy 2 meV/atom; a = 5.304 Å, b = 3.062 Å, c = 14.468 Å, β = 97.2 °
   Mg: 3 O at 1.97 Å
   Fe: 4 to 6 O at 1.91–2.06 Å
   Ag: 1 to 2 O at 2.04–2.22 Å
   O: 0 to 1 Ag at 2.04–2.22 Å, 1 to 3 Fe at 1.91–2.06 Å, 0 to 3 Mg at 1.97 Å